Relaxed crystal structures (computed, from a machine-learned potential, ±0.03 eV/atom)

### MgTi2P3O12
Space group R-3 (No. 148), 108 atoms in the conventional cell
Cell: a = 8.562 Å, c = 20.394 Å
Mg ×3 at 0.3333 0.6667 0.6667
Mg ×3 at 0.6667 0.3333 0.8333
Ti ×6 at 0.6667 0.3333 0.6867
Ti ×6 at 0.6667 0.3333 0.1918
P ×18 at 0.7044 0.0028 0.7510
O ×18 at 0.8453 0.3163 0.6422
O ×18 at 0.5212 0.8345 0.7390
O ×18 at 0.7976 0.9995 0.8130
O ×18 at 0.6794 0.1689 0.7558
Volume 215.8 Å³ per formula unit, formation energy -2.880 eV/atom
Same arrangement of atoms: FeTi2P3O12, LiFe2P3O12, MnTi2P3O12, LiCo2S3O12

### MgTiVP3O12
Space group Cc (No. 9), 72 atoms in the conventional cell
Cell: a = 14.463 Å, b = 8.497 Å, c = 8.412 Å, β = 124.38 °
Mg ×4 at 0.7518 0.2502 0.9993
Ti ×4 at 0.6056 0.2499 0.1445
V ×4 at 0.3913 0.2512 0.3579
P ×4 at 0.5004 0.4548 0.7536
P ×4 at 0.1459 0.3990 0.0441
P ×4 at 0.3513 0.8960 0.4539
O ×4 at 0.4466 0.4449 0.3270
O ×4 at 0.5337 0.1436 0.5005
O ×4 at 0.5949 0.3505 0.9126
O ×4 at 0.3385 0.1625 0.1077
O ×4 at 0.4088 0.3507 0.5939
O ×4 at 0.1660 0.5782 0.0550
O ×4 at 0.2338 0.3262 0.2400
O ×4 at 0.6563 0.1575 0.3798
O ×4 at 0.3336 0.0746 0.4391
O ×4 at 0.4671 0.1522 0.9996
O ×4 at 0.2662 0.8218 0.2550
O ×4 at 0.5589 0.4391 0.1860
Volume 213.3 Å³ per formula unit, formation energy -2.792 eV/atom

### MgZn2Ti2P2O10
Space group P1 (No. 1), 17 atoms in the conventional cell
Cell: a = 5.398 Å, b = 6.380 Å, c = 6.452 Å, α = 102.55 °, β = 99.35 °, γ = 103.29 °
Mg ×1 at 0.3934 0.6748 0.6683
Ti ×1 at 0.4252 0.5131 0.0801
Ti ×1 at 0.5317 0.0327 0.1405
Zn ×1 at 0.6794 0.2245 0.7002
Zn ×1 at 0.0288 0.7556 0.1383
P ×1 at 0.1760 0.2548 0.4344
P ×1 at 0.8471 0.7305 0.5671
O ×1 at 0.3975 0.1369 0.4221
O ×1 at 0.2529 0.4541 0.3357
O ×1 at 0.6937 0.9048 0.6264
O ×1 at 0.7298 0.5398 0.6635
O ×1 at 0.7754 0.6344 0.3162
O ×1 at 0.1351 0.8330 0.6478
O ×1 at 0.1747 0.3576 0.6732
O ×1 at 0.9157 0.0945 0.3051
O ×1 at 0.5655 0.7515 0.9827
O ×1 at 0.5520 0.2425 0.9787
Volume 205.8 Å³ per formula unit, formation energy -2.386 eV/atom